Crystal structures (computed, ±3 kJ/mol per atom)

### CaSnVWO6
Space group F-43m (No. 216), 40 atoms in the conventional cell
Cell: a = 7.804 Å
Ca ×4 at 0.5000 0.5000 0.5000; neighbours 12 O at 2.76 Å
V ×4 at 0.7500 0.2500 0.7500; neighbours 6 O at 1.97 Å
Sn ×4 at 0.5000 0.5000 0.0000; neighbours 12 O at 2.76 Å
W ×4 at 0.7500 0.2500 0.2500; neighbours 6 O at 1.93 Å
O ×24 at 0.5024 0.2500 0.2500; neighbours 1 W at 1.93 Å, 1 V at 1.97 Å, 2 Ca at 2.76 Å, 2 Sn at 2.76 Å
Volume 118.8 Å³ per formula unit, formation energy -2210 kJ/mol

### CaZnSnWO6
Space group F-43m (No. 216), 40 atoms in the conventional cell
Cell: a = 7.867 Å
Ca ×4 at 0.5000 0.5000 0.5000; neighbours 12 O at 2.78 Å
Zn ×4 at 0.2500 0.7500 0.7500; neighbours 6 O at 2.03 Å
Sn ×4 at 0.5000 0.5000 0.0000; neighbours 12 O at 2.78 Å
W ×4 at 0.2500 0.7500 0.2500; neighbours 6 O at 1.90 Å
O ×24 at 0.9917 0.2500 0.2500; neighbours 1 W at 1.90 Å, 1 Zn at 2.03 Å, 2 Sn at 2.78 Å, 2 Ca at 2.78 Å
Volume 121.7 Å³ per formula unit, formation energy -2054 kJ/mol

### SrCa3O4
Space group Pm-3m (No. 221), 8 atoms in the conventional cell
Cell: a = 4.892 Å
Sr ×1 at 0.0000 0.0000 0.0000; neighbours 6 O at 2.45 Å
Ca ×3 at 0.0000 0.5000 0.5000; neighbours 6 O at 2.45 Å
O ×3 at 0.5000 0.0000 0.0000; neighbours 4 Ca at 2.45 Å, 2 Sr at 2.45 Å
O ×1 at 0.5000 0.5000 0.5000; neighbours 6 Ca at 2.45 Å
Volume 117.1 Å³ per formula unit, formation energy -2467 kJ/mol

### SrCaO3
Space group P1 (No. 1), 5 atoms in the conventional cell
Cell: a = 4.001 Å, b = 4.113 Å, c = 5.139 Å, α = 91.83 °, β = 94.48 °, γ = 114.43 °
Sr ×1 at 0.2554 0.0208 0.9303; neighbours 8 O at 2.40–2.86 Å
Ca ×1 at 0.9518 0.4163 0.4513; neighbours 7 O at 2.33–2.82 Å
O ×1 at 0.9084 0.3846 0.9949; neighbours 2 Ca at 2.33–2.82 Å, 3 Sr at 2.40–2.46 Å
O ×1 at 0.5862 0.6025 0.6951; neighbours 2 Ca at 2.33–2.54 Å, 3 Sr at 2.60–2.86 Å
O ×1 at 0.2981 0.0758 0.4285; neighbours 3 Ca at 2.35–2.50 Å, 2 Sr at 2.55–2.61 Å
Volume 76.6 Å³ per formula unit, formation energy -1034 kJ/mol